# Relaxed crystal structures (calculated, ±3 kJ/mol per atom)

### Na18Mg16Ta8Si9S27O144
Space group P1 (No. 1), 222 atoms in the conventional cell
Cell: a = 8.686 Å, b = 15.003 Å, c = 21.964 Å, α = 89.58 °, β = 89.77 °, γ = 89.62 °
Na: neighbours 5 to 9 O at 2.15–3.04 Å
Mg: neighbours 5 to 6 O at 1.87–2.49 Å
Ta: neighbours 6 O at 1.81–2.15 Å
Si: neighbours 4 O at 1.55–1.74 Å
S: neighbours 4 O at 1.42–1.56 Å
O: neighbours 0 to 1 Si at 1.55–1.74 Å, 0 to 1 Mg at 1.87–2.49 Å, 0 to 3 Na at 2.15–3.04 Å, 0 to 1 S at 1.42–1.56 Å, 0 to 1 Ta at 1.81–2.15 Å
Volume 2862.2 Å³ per formula unit, formation energy -49405 kJ/mol

---

### Au3Cl
Space group I4/mmm (No. 139), 8 atoms in the conventional cell
Cell: a = 4.158 Å, c = 8.177 Å
Au ×4 at 0.0000 0.5000 0.2500; neighbours 4 Cl at 2.92 Å
Au ×2 at 0.5000 0.5000 0.0000; neighbours 4 Cl at 2.94 Å
Cl ×2 at 0.5000 0.5000 0.5000; neighbours 12 Au at 2.92–2.94 Å
Volume 70.7 Å³ per formula unit, formation energy 151 kJ/mol